Crystal structures of MgFeSbO4 (computed, machine-learned potential, ±5 kJ/mol)

1) P-1, 84.7 Å³ per formula unit, relative energy 0.0 kJ/mol
   Mg: 6 O at 2.00–2.13 Å
   Fe: 6 O at 2.03–2.37 Å
   Sb: 6 O at 2.10–2.19 Å
   O: 2 Fe at 2.03–2.36 Å, 2 Mg at 2.13 Å, 1 Sb at 2.19 Å
   O: 1 Mg at 2.00 Å, 2 Sb at 2.10 Å, 1 Fe at 2.37 Å

2) Cm, 89.9 Å³ per formula unit, relative energy 23.7 kJ/mol
   Mg: 4 O at 1.96–2.00 Å
   Fe: 5 O at 1.95–2.21 Å
   Sb: 5 O at 1.99–2.24 Å
   O: 1 Mg at 2.00 Å, 1 Sb at 2.06 Å, 2 Fe at 2.12–2.21 Å
   O: 1 Fe at 1.95 Å, 2 Sb at 1.99–2.24 Å
   O: 2 Mg at 1.96 Å, 1 Sb at 2.03 Å

---

Crystal structures of MgFeSi2O6 (±7 meV/atom)

a) Pbca, 105.3 Å³ per formula unit, relative energy 21 meV/atom; a = 5.170 Å, b = 18.334 Å, c = 8.889 Å
   Mg: 6 O at 1.98–2.44 Å
   Fe: 6 O at 2.03–2.20 Å
   Si: 4 O at 1.59–1.68 Å
   O: 1 to 2 Si at 1.59–1.68 Å, 1 Mg at 1.98–2.44 Å, 0 to 2 Fe at 2.03–2.20 Å
b) Amm2, 81.6 Å³ per formula unit, relative energy 237 meV/atom; a = 6.633 Å, b = 2.676 Å, c = 9.195 Å
   Mg: 8 O at 2.04–2.24 Å
   Fe: 8 O at 2.09–2.27 Å
   Si: 6 O at 1.77–1.81 Å
   O: 2 Si at 1.77–1.81 Å, 0 to 2 Mg at 2.04–2.24 Å, 0 to 2 Fe at 2.09–2.27 Å
c) Pbca, 104.8 Å³ per formula unit, relative energy 0 meV/atom; a = 5.189 Å, b = 18.218 Å, c = 8.871 Å
   Mg: 6 O at 2.02–2.15 Å
   Fe: 6 O at 1.99–2.47 Å
   Si: 4 O at 1.60–1.67 Å
   O: 1 to 2 Si at 1.60–1.67 Å, 0 to 2 Mg at 2.02–2.15 Å, 1 Fe at 1.99–2.47 Å
d) C2/c, 108.6 Å³ per formula unit, relative energy 35 meV/atom; a = 9.651 Å, b = 9.038 Å, c = 5.253 Å, β = 108.5 °
   Mg: 4 O at 1.96–1.99 Å
   Fe: 6 O at 2.09–2.22 Å
   Si: 4 O at 1.60–1.65 Å
   O: 1 to 2 Si at 1.60–1.65 Å, 0 to 1 Mg at 1.96–1.99 Å, 0 to 2 Fe at 2.09–2.22 Å

---

Crystal structures of MgFeTiO4

a) Imm2, 74.5 Å³ per formula unit, energy above the lowest 116 meV/atom; a = 3.842 Å, b = 4.185 Å, c = 9.271 Å
   Mg (0.000, 0.000, 0.175): 5 O at 1.96–2.16 Å
   Ti (0.500, 0.500, 0.261): 6 O at 1.88–2.09 Å
   Fe (0.500, 0.000, 0.483): 6 O at 2.02–2.33 Å
   O (0.500, 0.500, 0.464): 1 Ti at 1.88 Å, 1 Mg at 1.96 Å, 2 Fe at 2.10 Å
   O (0.500, 0.000, 0.258): 2 Mg at 2.07 Å, 1 Fe at 2.09 Å, 2 Ti at 2.09 Å
   O (0.500, 0.500, 0.052): 1 Ti at 1.94 Å, 2 Fe at 2.02 Å
   O (0.000, 0.500, 0.235): 2 Ti at 1.94 Å, 2 Mg at 2.16 Å, 1 Fe at 2.33 Å

b) P1, 73.8 Å³ per formula unit, energy above the lowest 9 meV/atom; a = 3.908 Å, b = 4.176 Å, c = 5.329 Å, α = 112.5 °, β = 111.3 °, γ = 90.2 °
   Mg (0.520, 0.528, 0.054): 6 O at 1.99–2.28 Å
   Ti (0.800, 0.229, 0.529): 6 O at 1.79–2.31 Å, 1 Fe at 2.73 Å
   Fe (0.975, 0.983, 0.959): 5 O at 2.03–2.09 Å, 1 Ti at 2.73 Å
   O (0.971, 0.484, 0.959): 1 Ti at 1.96 Å, 2 Mg at 1.99 Å, 2 Fe at 2.08 Å
   O (0.752, 0.769, 0.504): 2 Ti at 1.88–2.31 Å, 1 Mg at 2.04 Å, 1 Fe at 2.06 Å
   O (0.536, 0.048, 0.088): 1 Ti at 2.01 Å, 2 Fe at 2.03–2.05 Å, 2 Mg at 2.08–2.11 Å
   O (0.266, 0.280, 0.550): 2 Ti at 1.79–2.14 Å, 1 Mg at 2.28 Å

c) Cm, 85.9 Å³ per formula unit, energy above the lowest 0 meV/atom; a = 10.679 Å, b = 3.365 Å, c = 4.989 Å, β = 106.7 °
   Mg (0.617, 0.000, 0.372): 6 O at 2.02–2.24 Å
   Ti (0.763, 0.500, 0.884): 5 O at 1.77–2.01 Å
   Fe (0.987, 0.000, 0.849): 5 O at 1.90–2.28 Å
   O (0.951, 0.500, 0.051): 1 Ti at 1.94 Å, 1 Mg at 2.02 Å, 2 Fe at 2.05 Å
   O (0.782, 0.000, 0.721): 2 Ti at 1.91 Å, 1 Mg at 2.09 Å, 1 Fe at 2.09 Å
   O (0.589, 0.500, 0.593): 1 Fe at 1.90 Å, 1 Ti at 2.01 Å, 2 Mg at 2.08 Å
   O (0.690, 0.500, 0.161): 1 Ti at 1.77 Å, 2 Mg at 2.24 Å, 1 Fe at 2.28 Å